Crystal structures of MgMn4Si8O22 (calculated, machine-learned potential, ±5 kcal/mol)

A) P1, 402.8 Å³ per formula unit, relative energy 12.3 kcal/mol
   Mg: 6 O at 1.94–2.40 Å
   Mn: 5 to 6 O at 1.81–2.67 Å
   Si: 4 O at 1.55–1.69 Å
   O: 1 to 2 Si at 1.55–1.69 Å, 0 to 3 Mn at 1.81–2.67 Å, 0 to 1 Mg at 1.94–2.40 Å
B) P1, 404.7 Å³ per formula unit, relative energy 1.6 kcal/mol
   Mg: 6 O at 2.01–2.40 Å
   Mn: 5 to 6 O at 1.84–2.70 Å
   Si: 4 O at 1.55–1.68 Å
   O: 1 to 2 Si at 1.55–1.68 Å, 0 to 3 Mn at 1.84–2.70 Å, 0 to 1 Mg at 2.01–2.40 Å
C) P1, 403.1 Å³ per formula unit, relative energy 0.0 kcal/mol
   Mg: 5 O at 1.98–2.30 Å
   Mn: 5 to 6 O at 1.81–2.46 Å
   Si: 4 O at 1.58–1.69 Å
   O: 1 to 2 Si at 1.58–1.69 Å, 0 to 3 Mn at 1.81–2.46 Å, 0 to 1 Mg at 1.98–2.30 Å
D) P-1, 404.4 Å³ per formula unit, relative energy 21.2 kcal/mol
   Mg: 6 O at 1.95–2.12 Å
   Mn: 5 to 6 O at 1.85–2.58 Å
   Si: 4 O at 1.56–1.66 Å
   O: 1 to 2 Si at 1.56–1.66 Å, 0 to 2 Mn at 1.85–2.58 Å, 0 to 1 Mg at 1.95–2.12 Å

Relaxed crystal structures (±0.05 eV per atom)

Ti2Mn4Si5
Space group Ibam (No. 72), 44 atoms in the conventional cell
Cell: a = 7.282 Å, b = 16.444 Å, c = 4.982 Å
Ti ×8 at 0.5000 0.8134 0.2500; neighbours 2 Ti at 2.49 Å, 6 Si at 2.53–2.56 Å, 6 Mn at 2.96–3.11 Å
Mn ×8 at 0.8819 0.8518 0.5000; neighbours 7 Si at 2.50–2.87 Å, 6 Mn at 3.00–3.65 Å, 4 Ti at 3.11 Å
Mn ×8 at 0.7530 0.5658 0.5000; neighbours 7 Si at 2.33–2.72 Å, 2 Ti at 2.96 Å, 6 Mn at 3.00–3.65 Å
Si ×8 at 0.5978 0.9402 0.5000; neighbours 5 Mn at 2.33–2.72 Å, 1 Si at 2.43 Å, 2 Ti at 2.53 Å
Si ×8 at 0.6965 0.7095 0.5000; neighbours 5 Mn at 2.40–2.75 Å, 4 Ti at 2.55 Å
Si ×4 at 0.5000 0.5000 0.7500; neighbours 8 Mn at 2.47–2.87 Å, 2 Si at 2.49 Å
Volume 149.1 Å³ per formula unit, formation energy -3.67 eV per formula unit

TiMn2Si
Space group Fm-3m (No. 225), 16 atoms in the conventional cell
Cell: a = 5.794 Å
Ti ×4 at 0.0000 0.0000 0.0000; neighbours 8 Mn at 2.51 Å, 6 Si at 2.90 Å
Mn ×8 at 0.7500 0.2500 0.7500; neighbours 4 Ti at 2.51 Å, 4 Si at 2.51 Å, 6 Mn at 2.90 Å
Si ×4 at 0.5000 0.5000 0.5000; neighbours 8 Mn at 2.51 Å, 6 Ti at 2.90 Å
Volume 48.6 Å³ per formula unit, formation energy -1.84 eV per formula unit

TmMnSi2
Space group P2_1/m (No. 11), 8 atoms in the conventional cell
Cell: a = 4.395 Å, b = 3.733 Å, c = 8.120 Å, β = 99.90 °
Tm ×2 at 0.4295 0.2500 0.3007; neighbours 9 Si at 2.89–3.25 Å, 5 Mn at 3.18–3.43 Å, 6 Tm at 3.70–4.39 Å
Mn ×2 at 0.1093 0.2500 0.8839; neighbours 5 Si at 2.26–2.37 Å, 4 Mn at 2.93–3.73 Å, 5 Tm at 3.18–3.43 Å
Si ×2 at 0.0364 0.2500 0.5935; neighbours 1 Mn at 2.32 Å, 2 Si at 2.39 Å, 6 Tm at 3.00–3.25 Å
Si ×2 at 0.6514 0.2500 0.9750; neighbours 4 Mn at 2.26–2.37 Å, 2 Si at 2.37 Å, 3 Tm at 2.89–2.97 Å
Volume 65.6 Å³ per formula unit, formation energy -2.40 eV per formula unit

VMn2Si
Space group Fm-3m (No. 225), 16 atoms in the conventional cell
Cell: a = 5.672 Å
Mn ×8 at 0.7500 0.7500 0.2500; neighbours 4 V at 2.46 Å, 4 Si at 2.46 Å, 6 Mn at 2.84 Å
V ×4 at 0.0000 0.0000 0.0000; neighbours 8 Mn at 2.46 Å, 6 Si at 2.84 Å
Si ×4 at 0.0000 0.5000 0.0000; neighbours 8 Mn at 2.46 Å, 6 V at 2.84 Å
Volume 45.6 Å³ per formula unit, formation energy -1.73 eV per formula unit

WMn2Si
Space group Imm2 (No. 44), 8 atoms in the conventional cell
Cell: a = 2.998 Å, b = 3.993 Å, c = 8.213 Å
Mn ×2 at 0.5000 0.5000 0.3700; neighbours 4 Si at 2.46–2.94 Å, 4 W at 2.50 Å, 6 Mn at 2.57–3.00 Å
Mn ×2 at 0.5000 0.0000 0.1238; neighbours 4 Si at 2.50 Å, 4 W at 2.54–2.86 Å, 6 Mn at 2.57–3.00 Å
Si ×2 at 0.0000 0.5000 0.1324; neighbours 8 Mn at 2.46–2.94 Å, 4 W at 2.60–2.81 Å
W ×2 at 0.0000 0.0000 0.3737; neighbours 8 Mn at 2.50–2.86 Å, 4 Si at 2.60–2.81 Å, 4 W at 3.00–3.99 Å
Volume 49.2 Å³ per formula unit, formation energy -0.34 eV per formula unit

W2Mn3Si
Space group P6_3/mmc (No. 194), 12 atoms in the conventional cell
Cell: a = 4.765 Å, c = 7.737 Å
Mn ×6 at 0.1708 0.3417 0.2500; neighbours 4 Mn at 2.32–2.44 Å, 2 Si at 2.39 Å, 6 W at 2.77–2.79 Å
Si ×2 at 0.0000 0.0000 0.5000; neighbours 6 Mn at 2.39 Å, 6 W at 2.79 Å
W ×4 at 0.6667 0.3333 0.4366; neighbours 9 Mn at 2.77–2.79 Å, 3 Si at 2.79 Å, 4 W at 2.89–2.92 Å
Volume 76.1 Å³ per formula unit, formation energy -1.05 eV per formula unit

Y2Mn3Si5
Space group P4/mnc (No. 128), 40 atoms in the conventional cell
Cell: a = 10.559 Å, c = 5.436 Å
Y ×8 at 0.5743 0.7379 0.5000; neighbours 9 Si at 2.77–3.10 Å, 7 Mn at 3.07–3.55 Å, 4 Y at 3.72–3.91 Å
Mn ×8 at 0.8795 0.8573 0.5000; neighbours 6 Si at 2.38–2.42 Å, 2 Mn at 2.79 Å, 5 Y at 3.07–3.55 Å
Mn ×4 at 0.5000 0.0000 0.2500; neighbours 6 Si at 2.38–2.62 Å, 2 Mn at 2.72 Å, 4 Y at 3.18 Å
Si ×8 at 0.6753 0.1753 0.2500; neighbours 3 Mn at 2.42–2.62 Å, 2 Si at 2.50 Å, 4 Y at 3.04–3.10 Å
Si ×4 at 0.5000 0.5000 0.2523; neighbours 4 Mn at 2.40 Å, 4 Y at 2.96 Å
Si ×8 at 0.6838 0.9767 0.5000; neighbours 4 Mn at 2.38–2.42 Å, 2 Si at 2.50 Å, 3 Y at 2.77–2.89 Å
Volume 151.5 Å³ per formula unit, formation energy -6.20 eV per formula unit

YbMn2Si2
Space group I4/mmm (No. 139), 10 atoms in the conventional cell
Cell: a = 3.871 Å, c = 10.382 Å
Yb ×2 at 0.0000 0.0000 0.0000; neighbours 8 Si at 2.99 Å, 8 Mn at 3.24 Å, 4 Yb at 3.87 Å
Mn ×4 at 0.0000 0.5000 0.2500; neighbours 4 Si at 2.38 Å, 4 Mn at 2.74 Å, 4 Yb at 3.24 Å
Si ×4 at 0.5000 0.5000 0.1161; neighbours 4 Mn at 2.38 Å, 1 Si at 2.41 Å, 4 Yb at 2.99 Å
Volume 77.8 Å³ per formula unit, formation energy -2.54 eV per formula unit

Crystal structures of Li2MnSi3O8 (±2 kcal/mol)

1) P2_1, 170.6 Å³ per formula unit, energy above the lowest 4.1 kcal/mol; a = 5.139 Å, b = 9.649 Å, c = 6.881 Å, β = 91.0 °
   Li: 3 to 4 O at 1.83–2.21 Å
   Mn: 4 O at 1.99–2.04 Å
   Si: 4 O at 1.58–1.68 Å
   O: 1 to 2 Si at 1.58–1.68 Å, 0 to 2 Li at 1.83–2.21 Å, 0 to 1 Mn at 1.99–2.04 Å
2) P2_1, 170.1 Å³ per formula unit, energy above the lowest 0.0 kcal/mol; a = 6.391 Å, b = 8.229 Å, c = 6.848 Å, β = 109.2 °
   Li: 4 to 5 O at 1.92–2.47 Å
   Mn: 5 O at 2.03–2.56 Å
   Si: 4 O at 1.57–1.67 Å
   O: 1 to 2 Si at 1.57–1.67 Å, 0 to 1 Mn at 2.03–2.56 Å, 0 to 2 Li at 1.92–2.47 Å
3) P1, 171.9 Å³ per formula unit, energy above the lowest 5.4 kcal/mol; a = 4.952 Å, b = 6.108 Å, c = 6.251 Å, α = 76.1 °, β = 74.5 °, γ = 73.5 °
   Li: 4 O at 1.89–2.37 Å
   Mn: 5 O at 1.99–2.36 Å
   Si: 4 O at 1.57–1.67 Å
   O: 1 to 2 Si at 1.57–1.67 Å, 0 to 2 Li at 1.89–2.37 Å, 0 to 1 Mn at 1.99–2.36 Å

Crystal structures of MgMnSi2O6 (±6 kJ/mol)

A) C2/c, 112.5 Å³ per formula unit, energy above the lowest 29.4 kJ/mol; a = 10.156 Å, b = 8.921 Å, c = 5.368 Å, β = 112.4 °
   Mg: 6 O at 2.00–2.38 Å
   Mn: 6 O at 2.08–2.28 Å
   Si: 4 O at 1.59–1.66 Å
   O: 1 to 2 Si at 1.59–1.66 Å, 1 Mg at 2.00–2.38 Å, 0 to 2 Mn at 2.08–2.28 Å

B) Pbca, 106.2 Å³ per formula unit, energy above the lowest 0.0 kJ/mol; a = 5.222 Å, b = 18.364 Å, c = 8.858 Å
   Mg: 6 O at 2.03–2.16 Å
   Mn: 6 O at 2.08–2.53 Å
   Si: 4 O at 1.59–1.67 Å
   O: 1 to 2 Si at 1.59–1.67 Å, 0 to 2 Mg at 2.03–2.16 Å, 1 Mn at 2.08–2.53 Å